# Crystal structures (calculated, ±0.05 eV per atom)

Fe3B7IO13
Space group R3c (No. 161), 144 atoms in the conventional cell
Cell: a = 8.614 Å, c = 21.133 Å
Fe ×18; neighbours 4 O at 2.01–2.13 Å, 2 I at 2.83–3.26 Å
B ×18; neighbours 4 O at 1.45–1.50 Å
B ×18; neighbours 4 O at 1.44–1.55 Å
B ×6; neighbours 3 O at 1.37 Å
I ×6; neighbours 6 Fe at 2.83–3.26 Å
O ×6; neighbours 3 B at 1.55 Å
O ×18; neighbours 2 B at 1.44 Å, 1 Fe at 2.12 Å
O ×18; neighbours 2 B at 1.45 Å, 1 Fe at 2.13 Å
O ×18; neighbours 2 B at 1.37–1.50 Å, 1 Fe at 2.07 Å
O ×18; neighbours 2 B at 1.47 Å, 1 Fe at 2.01 Å
Volume 226.3 Å³ per formula unit, formation energy -56.88 eV per formula unit

Fe9Ir3B4
Space group Pm (No. 6), 16 atoms in the conventional cell
Cell: a = 4.427 Å, b = 6.940 Å, c = 5.446 Å, β = 90.05 °
Fe ×2; neighbours 3 B at 2.09–2.41 Å, 8 Fe at 2.43–2.93 Å, 3 Ir at 2.62–2.71 Å
Fe ×2; neighbours 3 B at 2.11–2.38 Å, 7 Fe at 2.46–2.93 Å, 4 Ir at 2.65–2.75 Å
Fe ×2; neighbours 3 B at 2.12–2.34 Å, 7 Fe at 2.43–2.91 Å, 4 Ir at 2.63–2.77 Å
Fe ×2; neighbours 3 B at 2.13–2.35 Å, 7 Fe at 2.46–2.91 Å, 4 Ir at 2.60–2.78 Å
Fe ×1; neighbours 3 B at 2.16–2.55 Å, 10 Fe at 2.57–2.77 Å, 2 Ir at 2.93–2.95 Å
B ×1; neighbours 7 Fe at 2.11–2.35 Å, 2 Ir at 2.16–2.54 Å
B ×1; neighbours 8 Fe at 2.09–2.55 Å, 1 Ir at 2.12 Å
B ×1; neighbours 6 Fe at 2.13–2.38 Å, 3 Ir at 2.14–2.54 Å
B ×1; neighbours 6 Fe at 2.12–2.41 Å, 3 Ir at 2.12–2.54 Å
Ir ×1; neighbours 3 B at 2.12–2.54 Å, 12 Fe at 2.60–2.95 Å
Ir ×1; neighbours 3 B at 2.14–2.54 Å, 10 Fe at 2.62–2.77 Å, 2 Ir at 2.93 Å
Ir ×1; neighbours 3 B at 2.12–2.54 Å, 10 Fe at 2.63–2.78 Å, 2 Ir at 2.93 Å
Volume 167.3 Å³ per formula unit, formation energy -2.59 eV per formula unit

Sc2FeIr5B2
Space group P4/mbm (No. 127), 20 atoms in the conventional cell
Cell: a = 9.290 Å, c = 3.046 Å
Sc ×4; neighbours 3 B at 2.62–2.83 Å, 10 Ir at 2.77–2.92 Å, 2 Sc at 3.05 Å, 2 Fe at 3.42 Å
Fe ×2; neighbours 8 Ir at 2.60 Å, 2 Fe at 3.05 Å, 4 Sc at 3.42 Å
B ×4; neighbours 6 Ir at 2.19–2.23 Å, 3 Sc at 2.62–2.83 Å
Ir ×2; neighbours 4 B at 2.23 Å, 6 Ir at 2.72–3.05 Å, 4 Sc at 2.77 Å
Ir ×8; neighbours 2 B at 2.19 Å, 2 Fe at 2.60 Å, 6 Ir at 2.72–3.05 Å, 4 Sc at 2.83–2.92 Å
Volume 131.4 Å³ per formula unit, formation energy -7.17 eV per formula unit

K2Fe2B2O7
Space group P321 (No. 150), 39 atoms in the conventional cell
Cell: a = 8.739 Å, c = 8.490 Å
K ×3; neighbours 10 O at 2.68–3.52 Å
K ×3; neighbours 9 O at 2.62–3.44 Å
Fe ×2; neighbours 4 O at 1.80–1.88 Å
Fe ×2; neighbours 4 O at 1.81–1.87 Å
Fe ×2; neighbours 4 O at 1.81–1.87 Å
B ×6; neighbours 3 O at 1.37 Å
O ×1; neighbours 2 Fe at 1.80 Å, 3 K at 3.04 Å
O ×2; neighbours 2 Fe at 1.81 Å, 3 K at 2.96 Å
O ×6; neighbours 1 B at 1.38 Å, 1 Fe at 1.87 Å, 3 K at 2.62–3.44 Å
O ×6; neighbours 1 B at 1.37 Å, 1 Fe at 1.87 Å, 2 K at 2.73–2.98 Å
O ×6; neighbours 1 B at 1.37 Å, 1 Fe at 1.88 Å, 3 K at 2.68–3.52 Å
Volume 187.2 Å³ per formula unit, formation energy -28.72 eV per formula unit

LaFe12B6
Space group R-3m (No. 166), 57 atoms in the conventional cell
Cell: a = 9.644 Å, c = 7.488 Å
La ×3; neighbours 6 B at 3.05 Å, 18 Fe at 3.13–3.30 Å
Fe ×18; neighbours 4 B at 2.06 Å, 7 Fe at 2.51–2.59 Å, 2 La at 3.30 Å
Fe ×18; neighbours 3 B at 2.15–2.21 Å, 9 Fe at 2.49–2.63 Å, 1 La at 3.13 Å
B ×18; neighbours 7 Fe at 2.06–2.21 Å, 1 La at 3.05 Å
Volume 201.0 Å³ per formula unit, formation energy -3.56 eV per formula unit

LaFe3B4O12
Space group R32 (No. 155), 60 atoms in the conventional cell
Cell: a = 9.600 Å, c = 7.617 Å
La ×3; neighbours 12 O at 2.43–3.16 Å
Fe ×9; neighbours 6 O at 1.95–2.05 Å
B ×9; neighbours 3 O at 1.37–1.38 Å
B ×3; neighbours 3 O at 1.38 Å
O ×18; neighbours 1 B at 1.37 Å, 1 Fe at 1.95 Å, 1 La at 2.43 Å
O ×9; neighbours 1 B at 1.38 Å, 2 Fe at 2.03 Å
O ×9; neighbours 1 B at 1.38 Å, 2 Fe at 2.05 Å, 2 La at 3.16 Å
Volume 202.6 Å³ per formula unit, formation energy -50.29 eV per formula unit

Li8Mn7FeB8O24
Space group P1 (No. 1), 48 atoms in the conventional cell
Cell: a = 5.157 Å, b = 5.165 Å, c = 20.488 Å, α = 90.89 °, β = 90.79 °, γ = 119.80 °
Li ×1; neighbours 4 O at 1.88–1.99 Å
Li ×1; neighbours 4 O at 1.86–2.01 Å
Li ×1; neighbours 4 O at 1.86–2.01 Å
Li ×1; neighbours 4 O at 1.86–2.00 Å
Li ×1; neighbours 4 O at 1.90–2.03 Å
Li ×1; neighbours 4 O at 1.90–2.03 Å
Li ×1; neighbours 4 O at 1.90–2.02 Å
Li ×1; neighbours 4 O at 1.90–2.03 Å
Mn ×1; neighbours 5 O at 2.05–2.25 Å
Mn ×1; neighbours 5 O at 2.06–2.24 Å
Mn ×1; neighbours 5 O at 2.06–2.23 Å
Mn ×1; neighbours 5 O at 2.06–2.23 Å
Mn ×1; neighbours 5 O at 2.06–2.23 Å
Mn ×1; neighbours 5 O at 2.06–2.24 Å
Mn ×1; neighbours 5 O at 2.05–2.24 Å
Fe ×1; neighbours 5 O at 1.98–2.20 Å
B ×1; neighbours 3 O at 1.37–1.39 Å
B ×1; neighbours 3 O at 1.37–1.39 Å
B ×1; neighbours 3 O at 1.37–1.39 Å
B ×1; neighbours 3 O at 1.37–1.39 Å
B ×1; neighbours 3 O at 1.38 Å
B ×1; neighbours 3 O at 1.37–1.39 Å
B ×1; neighbours 3 O at 1.37–1.39 Å
B ×1; neighbours 3 O at 1.37–1.39 Å
O ×1; neighbours 1 B at 1.38 Å, 1 Li at 1.95 Å, 1 Mn at 2.06 Å, 1 Fe at 2.20 Å
O ×1; neighbours 1 B at 1.38 Å, 1 Li at 1.96 Å, 2 Mn at 2.07–2.23 Å
O ×1; neighbours 1 B at 1.39 Å, 1 Li at 1.97 Å, 2 Mn at 2.09–2.21 Å
O ×1; neighbours 1 B at 1.38 Å, 1 Li at 1.92 Å, 2 Mn at 2.09–2.24 Å
O ×1; neighbours 1 B at 1.39 Å, 1 Li at 1.97 Å, 2 Mn at 2.09–2.20 Å
O ×1; neighbours 1 B at 1.38 Å, 1 Li at 1.92 Å, 2 Mn at 2.09–2.24 Å
O ×1; neighbours 1 B at 1.39 Å, 1 Li at 1.90 Å, 2 Mn at 2.10–2.21 Å
O ×1; neighbours 1 B at 1.37 Å, 2 Li at 1.92–1.99 Å, 1 Mn at 2.05 Å
O ×1; neighbours 1 B at 1.39 Å, 1 Li at 1.90 Å, 2 Mn at 2.10–2.21 Å
O ×1; neighbours 1 B at 1.37 Å, 2 Li at 1.92–2.01 Å, 1 Mn at 2.06 Å
O ×1; neighbours 1 B at 1.37 Å, 2 Li at 1.91–2.01 Å, 1 Mn at 2.06 Å
O ×1; neighbours 1 B at 1.37 Å, 2 Li at 1.92–2.00 Å, 1 Mn at 2.05 Å
O ×1; neighbours 1 B at 1.38 Å, 2 Li at 1.88–2.03 Å, 1 Fe at 1.98 Å
O ×1; neighbours 1 B at 1.37 Å, 2 Li at 1.86–2.02 Å, 1 Mn at 2.06 Å
O ×1; neighbours 1 B at 1.37 Å, 2 Li at 1.86–2.03 Å, 1 Mn at 2.06 Å
O ×1; neighbours 1 B at 1.38 Å, 1 Li at 1.96 Å, 1 Fe at 2.03 Å, 1 Mn at 2.25 Å
O ×1; neighbours 1 B at 1.37 Å, 2 Li at 1.86–2.03 Å, 1 Mn at 2.06 Å
O ×1; neighbours 1 B at 1.38 Å, 1 Li at 1.92 Å, 2 Mn at 2.09–2.24 Å
O ×1; neighbours 1 B at 1.39 Å, 1 Li at 1.90 Å, 1 Mn at 2.09 Å, 1 Fe at 2.18 Å
O ×1; neighbours 1 B at 1.39 Å, 1 Li at 1.90 Å, 2 Mn at 2.10–2.21 Å
O ×1; neighbours 1 B at 1.38 Å, 1 Li at 1.96 Å, 2 Mn at 2.07–2.23 Å
O ×1; neighbours 1 B at 1.38 Å, 1 Li at 1.96 Å, 2 Mn at 2.07–2.23 Å
O ×1; neighbours 1 B at 1.39 Å, 1 Li at 1.98 Å, 1 Fe at 2.08 Å, 1 Mn at 2.20 Å
O ×1; neighbours 1 B at 1.39 Å, 1 Li at 1.98 Å, 2 Mn at 2.09–2.21 Å
Volume 473.3 Å³ per formula unit, formation energy -117.96 eV per formula unit

Li3Mn2FeB3O9
Space group Cm (No. 8), 72 atoms in the conventional cell
Cell: a = 16.219 Å, b = 6.218 Å, c = 8.126 Å, β = 120.05 °
Li ×4; neighbours 4 O at 1.93–1.98 Å
Li ×4; neighbours 4 O at 1.92–1.98 Å
Li ×4; neighbours 4 O at 1.93–1.98 Å
Mn ×2; neighbours 5 O at 2.07–2.15 Å
Mn ×2; neighbours 5 O at 2.06–2.15 Å
Mn ×2; neighbours 5 O at 2.06–2.15 Å
Mn ×2; neighbours 5 O at 2.07–2.15 Å
Fe ×2; neighbours 5 O at 2.01–2.14 Å
Fe ×2; neighbours 5 O at 2.01–2.14 Å
B ×4; neighbours 3 O at 1.37 Å
B ×4; neighbours 3 O at 1.38 Å
B ×2; neighbours 3 O at 1.38 Å
B ×2; neighbours 3 O at 1.38 Å
O ×2; neighbours 1 B at 1.38 Å, 2 Li at 1.96 Å, 1 Mn at 2.07 Å
O ×2; neighbours 1 B at 1.39 Å, 2 Li at 1.98 Å, 1 Fe at 2.01 Å
O ×4; neighbours 1 B at 1.38 Å, 1 Li at 1.96 Å, 1 Fe at 2.10 Å, 1 Mn at 2.15 Å
O ×2; neighbours 1 B at 1.38 Å, 2 Li at 1.98 Å, 1 Mn at 2.07 Å
O ×2; neighbours 1 B at 1.38 Å, 2 Li at 1.95 Å, 1 Mn at 2.06 Å
O ×4; neighbours 1 B at 1.38 Å, 1 Li at 1.95 Å, 1 Fe at 2.10 Å, 1 Mn at 2.15 Å
O ×4; neighbours 1 B at 1.37 Å, 1 Li at 1.96 Å, 2 Mn at 2.14 Å
O ×4; neighbours 1 B at 1.38 Å, 1 Li at 1.93 Å, 2 Mn at 2.15 Å
O ×2; neighbours 1 B at 1.39 Å, 2 Li at 1.98 Å, 1 Fe at 2.01 Å
O ×2; neighbours 1 B at 1.38 Å, 2 Li at 1.95 Å, 1 Mn at 2.06 Å
O ×4; neighbours 1 B at 1.38 Å, 1 Li at 1.93 Å, 1 Fe at 2.14 Å, 1 Mn at 2.15 Å
O ×4; neighbours 1 B at 1.38 Å, 1 Li at 1.92 Å, 1 Fe at 2.14 Å, 1 Mn at 2.15 Å
Volume 177.4 Å³ per formula unit, formation energy -43.33 eV per formula unit